RbSb polymorphs (computed, ±0.3 kcal/mol)

a) P2_1/c, 80.9 Å³ per formula unit, energy above the lowest 0.0 kcal/mol
   Rb: 7 Sb at 3.66–4.46 Å, 8 Rb at 3.99–4.85 Å
   Rb: 7 Sb at 3.62–4.28 Å, 9 Rb at 3.99–4.94 Å
   Sb: 2 Sb at 2.85–2.87 Å, 7 Rb at 3.64–4.46 Å
   Sb: 2 Sb at 2.85–2.87 Å, 7 Rb at 3.62–4.28 Å
b) P2_12_12_1, 82.0 Å³ per formula unit, energy above the lowest 0.2 kcal/mol
   Rb: 8 Sb at 3.60–4.45 Å, 8 Rb at 3.97–5.04 Å
   Rb: 7 Sb at 3.59–4.24 Å, 8 Rb at 3.97–5.04 Å
   Sb: 2 Sb at 2.85–2.87 Å, 7 Rb at 3.59–4.24 Å
   Sb: 2 Sb at 2.85–2.87 Å, 8 Rb at 3.65–4.45 Å
c) P4/mmm, 64.9 Å³ per formula unit, energy above the lowest 8.7 kcal/mol
   Rb: 8 Rb at 3.39–4.79 Å, 8 Sb at 3.71 Å
   Sb: 8 Rb at 3.71 Å

RbSeBr3 polymorphs (±0.8 kcal/mol)

a) P2_1, 168.6 Å³ per formula unit, relative energy 0.0 kcal/mol; a = 5.212 Å, b = 8.619 Å, c = 7.558 Å, β = 96.8 °
   Rb (0.276, 0.999, 0.341): 8 Br at 3.34–4.42 Å
   Se (0.530, 0.233, 0.987): 3 Br at 2.37–2.59 Å
   Br (0.243, 0.246, 0.686): 1 Se at 2.57 Å, 3 Rb at 3.35–3.46 Å
   Br (0.211, 0.754, 0.700): 1 Se at 2.59 Å, 3 Rb at 3.34–3.51 Å
   Br (0.770, 0.017, 0.904): 1 Se at 2.37 Å, 2 Rb at 3.97–4.42 Å

b) Pm-3m, 157.4 Å³ per formula unit, relative energy 5.9 kcal/mol; a = 5.400 Å
   Rb (0.500, 0.500, 0.500): 12 Br at 3.82 Å
   Se (0.000, 0.000, 0.000): 6 Br at 2.70 Å
   Br (0.000, 0.500, 0.000): 2 Se at 2.70 Å, 4 Rb at 3.82 Å

RbSeO4 polymorphs (±7 meV/atom)

1) P-1, 101.9 Å³ per formula unit, energy above the lowest 0 meV/atom
   Rb: 9 to 11 O at 2.80–3.69 Å
   Se: 4 O at 1.61–1.83 Å
   O: 1 Se at 1.61–1.83 Å, 2 to 3 Rb at 2.80–3.69 Å, 0 to 1 O at 1.48 Å
2) C2, 99.8 Å³ per formula unit, energy above the lowest 41 meV/atom
   Rb: 10 to 11 O at 2.81–3.48 Å
   Se: 4 O at 1.61–1.70 Å
   O: 1 Se at 1.61–1.70 Å, 2 to 3 Rb at 2.81–3.48 Å

RbSmMo2O8 polymorphs

1) C2/c, 162.6 Å³ per formula unit, energy above the lowest 0 meV/atom
   Rb: 12 O at 2.82–3.24 Å
   Sm: 8 O at 2.31–2.62 Å
   Mo: 6 O at 1.74–2.45 Å
   O: 2 Mo at 1.74–2.45 Å, 2 Rb at 2.82 Å
   O: 1 Mo at 1.83 Å, 2 Sm at 2.42–2.62 Å, 1 Rb at 3.19 Å
   O: 2 Mo at 1.95–2.10 Å, 1 Sm at 2.31 Å, 1 Rb at 3.13 Å
   O: 1 Mo at 1.77 Å, 1 Sm at 2.36 Å, 2 Rb at 3.02–3.24 Å

2) Pbcn, 194.5 Å³ per formula unit, energy above the lowest 4 meV/atom
   Rb: 10 O at 2.80–3.70 Å
   Sm: 8 O at 2.33–2.55 Å
   Mo: 5 O at 1.72–2.74 Å
   O: 1 Mo at 1.72 Å, 3 Rb at 2.80–3.70 Å
   O: 1 Mo at 1.76 Å, 1 Sm at 2.36 Å, 1 Rb at 3.48 Å
   O: 1 Mo at 1.84 Å, 2 Sm at 2.44–2.55 Å
   O: 2 Mo at 1.79–2.74 Å, 1 Sm at 2.33 Å, 1 Rb at 2.96 Å